## Crystal structures (calculated, ±1.2 kcal/mol per atom)

### Si2NCl5
Space group P2_1/c (No. 14), 32 atoms in the conventional cell
Cell: a = 6.313 Å, b = 12.576 Å, c = 11.080 Å, β = 111.59 °
Si ×4 at 0.9317 0.5907 0.0079
Si ×4 at 0.7108 0.4963 0.7277
N ×4 at 0.8666 0.4939 0.8890
Cl ×4 at 0.0548 0.7257 0.9610
Cl ×4 at 0.6803 0.6304 0.0703
Cl ×4 at 0.5583 0.3543 0.6701
Cl ×4 at 0.4760 0.6126 0.6932
Cl ×4 at 0.9084 0.5267 0.6240
Volume 204.5 Å³ per formula unit, formation energy -260 kcal/mol

### Sr4MgCu3Mn2S4O4
Space group P1 (No. 1), 18 atoms in the conventional cell
Cell: a = 5.860 Å, b = 5.969 Å, c = 9.949 Å, α = 97.45 °, β = 102.78 °, γ = 93.12 °
Sr ×1 at 0.0889 0.3197 0.7005
Sr ×1 at 0.6271 0.0216 0.8284
Sr ×1 at 0.4417 0.9878 0.3467
Sr ×1 at 0.9072 0.6529 0.1668
Mg ×1 at 0.6720 0.5059 0.8612
Mn ×1 at 0.3106 0.6576 0.9922
Mn ×1 at 0.2137 0.1808 0.0251
Cu ×1 at 0.2031 0.4485 0.4246
Cu ×1 at 0.7698 0.4423 0.4277
Cu ×1 at 0.0279 0.8026 0.5313
S ×1 at 0.9649 0.0830 0.3977
S ×1 at 0.4271 0.4722 0.2569
S ×1 at 0.5589 0.3614 0.6090
S ×1 at 0.0871 0.8293 0.7639
O ×1 at 0.4086 0.3328 0.9064
O ×1 at 0.6382 0.7702 0.9815
O ×1 at 0.2092 0.9047 0.1162
O ×1 at 0.9438 0.3621 0.9425
Volume 335.3 Å³ per formula unit, formation energy -741 kcal/mol

### LiTmIn2
Space group Fm-3m (No. 225), 16 atoms in the conventional cell
Cell: a = 7.100 Å
Li ×4 at 0.5000 0.0000 0.0000
Tm ×4 at 0.0000 0.5000 0.5000
In ×8 at 0.7500 0.7500 0.2500
Volume 89.5 Å³ per formula unit, formation energy -39 kcal/mol
Same arrangement of atoms: YAg2Al, ZrRu2Sn, Ti2RePt, ScAu2Zn

### Na5Sc3GeP6O24
Space group P1 (No. 1), 117 atoms in the conventional cell
Cell: a = 8.738 Å, b = 8.743 Å, c = 21.738 Å, α = 89.85 °, β = 89.68 °, γ = 60.03 °
Na: neighbours 6 to 9 O at 2.26–3.04 Å
Sc: neighbours 6 O at 1.96–2.18 Å
Ge: neighbours 6 O at 1.83–1.93 Å
P: neighbours 4 O at 1.50–1.58 Å
O: neighbours 1 P at 1.50–1.58 Å, 0 to 1 Sc at 1.96–2.18 Å, 0 to 3 Na at 2.26–3.04 Å, 0 to 1 Ge at 1.83–1.93 Å
Volume 479.5 Å³ per formula unit, formation energy -2551 kcal/mol

### SrGeO3
Space group C2/c (No. 15), 60 atoms in the conventional cell
Cell: a = 12.502 Å, b = 7.236 Å, c = 11.214 Å, β = 111.33 °
Sr ×4 at 0.2500 0.7500 0.5000
Sr ×8 at 0.4143 0.7440 0.0007
Ge ×4 at 0.5000 0.3432 0.2500
Ge ×8 at 0.3705 0.9525 0.2536
O ×4 at 0.5000 0.8509 0.2500
O ×8 at 0.4494 0.4391 0.1010
O ×8 at 0.3843 0.1986 0.2515
O ×8 at 0.2722 0.9035 0.1055
O ×8 at 0.3748 0.0935 0.9050
Volume 78.8 Å³ per formula unit, formation energy -308 kcal/mol

### Ca7TiN6
Space group Ibam (No. 72), 56 atoms in the conventional cell
Cell: a = 6.311 Å, b = 11.460 Å, c = 12.695 Å
Ca ×8 at 0.7780 0.5454 0.5000
Ca ×16 at 0.1250 0.2218 0.6262
Ca ×4 at 0.5000 0.0000 0.7500
Ti ×4 at 0.0000 0.0000 0.7500
N ×16 at 0.1892 0.1058 0.8231
N ×8 at 0.3881 0.1568 0.5000
Volume 229.5 Å³ per formula unit, formation energy -338 kcal/mol

* * *

## Polymorphs of Li5NCl2 (±5 kJ/mol)

a) R-3m, 106.7 Å³ per formula unit, energy above the lowest 0.0 kJ/mol; a = 3.607 Å, c = 28.409 Å
   Li: 0 to 6 Cl at 2.49–2.54 Å, 0 to 3 N at 1.91–2.09 Å
   N: 8 Li at 1.91–2.09 Å
   Cl: 6 Li at 2.49–2.54 Å

b) P2/m, 108.9 Å³ per formula unit, energy above the lowest 22.1 kJ/mol; a = 6.646 Å, b = 3.612 Å, c = 9.107 Å, β = 94.8 °
   Li: 1 to 2 N at 2.04–2.12 Å, 2 to 3 Cl at 2.30–2.55 Å
   N: 8 Li at 2.04–2.12 Å
   Cl: 4 to 7 Li at 2.30–2.55 Å